## Crystal structures (computed, ±0.05 eV/atom)

GaSiC4N
Space group Cc (No. 9), 112 atoms in the conventional cell
Cell: a = 18.175 Å, b = 8.408 Å, c = 12.301 Å, β = 121.75 °
Ga ×4 at 0.5663 0.4066 0.7154; neighbours 3 N at 1.95–2.12 Å, 1 C at 1.98 Å
Ga ×4 at 0.4495 0.4245 0.8126; neighbours 3 N at 1.89–2.03 Å, 1 C at 1.95 Å
Ga ×4 at 0.6025 0.2079 0.9420; neighbours 2 N at 1.99–2.22 Å, 2 C at 2.01 Å
Ga ×4 at 0.4116 0.2049 0.6272; neighbours 3 N at 1.94–2.05 Å, 1 C at 2.02 Å
Si ×4 at 0.1463 0.0524 0.0107; neighbours 1 N at 1.71 Å, 3 C at 1.85–1.88 Å
Si ×4 at 0.3635 0.5214 0.5101; neighbours 1 N at 1.68 Å, 3 C at 1.83–1.89 Å
Si ×4 at 0.5317 0.0322 0.5713; neighbours 1 N at 1.63 Å, 1 C at 1.77 Å, 1 Si at 2.33 Å
Si ×4 at 0.4178 0.0537 0.8741; neighbours 1 N at 1.68 Å, 2 C at 1.81–1.84 Å, 1 Si at 2.33 Å
C ×4 at 0.1513 0.9575 0.6667; neighbours 1 C at 1.37 Å, 1 Si at 1.87 Å, 1 Ga at 1.98 Å
C ×4 at 0.3655 0.4862 0.8584; neighbours 1 C at 1.33 Å, 1 Si at 1.89 Å, 1 Ga at 1.95 Å
C ×4 at 0.7247 0.1978 0.9777; neighbours 2 C at 1.38–1.46 Å, 1 Ga at 2.03 Å
C ×4 at 0.2824 0.1654 0.5223; neighbours 2 C at 1.39–1.46 Å, 1 Ga at 2.02 Å
C ×4 at 0.2485 0.9823 0.0226; neighbours 2 C at 1.39–1.43 Å, 1 Si at 1.88 Å
C ×4 at 0.2574 0.4498 0.4779; neighbours 2 C at 1.38–1.44 Å, 1 Si at 1.85 Å
C ×4 at 0.7630 0.6472 0.0130; neighbours 3 C at 1.40–1.51 Å
C ×4 at 0.2386 0.6151 0.4814; neighbours 3 C at 1.40–1.54 Å
C ×4 at 0.6880 0.7352 0.9772; neighbours 2 C at 1.40–1.54 Å, 1 Si at 1.85 Å
C ×4 at 0.3126 0.7060 0.5172; neighbours 2 C at 1.40–1.51 Å, 1 Si at 1.83 Å
C ×4 at 0.1220 0.4249 0.5910; neighbours 1 C at 1.33 Å, 1 Si at 1.77 Å, 1 Ga at 2.01 Å
C ×4 at 0.3115 0.0456 0.8577; neighbours 2 C at 1.40–1.47 Å, 1 Si at 1.84 Å
C ×4 at 0.2032 0.4574 0.6826; neighbours 2 C at 1.27–1.33 Å
C ×4 at 0.3211 0.9409 0.7697; neighbours 2 C at 1.44–1.47 Å, 1 Si at 1.81 Å
C ×4 at 0.2838 0.4769 0.7608; neighbours 2 C at 1.27–1.33 Å
C ×4 at 0.2381 0.9783 0.7515; neighbours 3 C at 1.37–1.44 Å
N ×4 at 0.5708 0.4338 0.8905; neighbours 1 Si at 1.71 Å, 3 Ga at 1.89–2.12 Å
N ×4 at 0.4433 0.4413 0.6474; neighbours 1 Si at 1.68 Å, 3 Ga at 1.95–2.05 Å
N ×4 at 0.5257 0.1774 0.6537; neighbours 1 Si at 1.63 Å, 2 Ga at 1.94–2.06 Å
N ×4 at 0.4597 0.1843 0.8174; neighbours 1 Si at 1.68 Å, 3 Ga at 2.03–2.22 Å
Volume 99.9 Å³ per formula unit, formation energy 0.685 eV/atom

GaSiCN
Space group Pmn2_1 (No. 31), 8 atoms in the conventional cell
Cell: a = 3.115 Å, b = 5.557 Å, c = 5.040 Å
Ga ×2 at 0.0000 0.0649 0.5137; neighbours 3 C at 1.93 Å, 1 N at 2.23 Å
Si ×2 at 0.0000 0.4099 0.9944; neighbours 1 C at 1.75 Å, 3 N at 1.86–1.88 Å
C ×2 at 0.0000 0.1089 0.8949; neighbours 1 Si at 1.75 Å, 3 Ga at 1.93 Å
N ×2 at 0.0000 0.4422 0.3611; neighbours 3 Si at 1.86–1.88 Å, 1 Ga at 2.23 Å
Volume 43.6 Å³ per formula unit, formation energy -0.270 eV/atom

Nb2GaC
Space group P6_3/mmc (No. 194), 8 atoms in the conventional cell
Cell: a = 3.127 Å, c = 13.520 Å
Nb ×4 at 0.6667 0.3333 0.9101; neighbours 3 C at 2.18 Å, 3 Ga at 2.82 Å, 9 Nb at 3.03–3.13 Å
Ga ×2 at 0.6667 0.3333 0.2500; neighbours 6 Nb at 2.82 Å
C ×2 at 0.0000 0.0000 0.0000; neighbours 6 Nb at 2.18 Å
Volume 57.2 Å³ per formula unit, formation energy -0.648 eV/atom

## Crystal structures (±0.05 eV per atom)

GaRe2C9O9
Space group I4_1/a (No. 88), 336 atoms in the conventional cell, origin choice 2
Cell: a = 13.771 Å, c = 28.433 Å
Ga ×16 at 0.6407 0.6953 0.4730
Re ×16 at 0.8948 0.9301 0.2759
Re ×8 at 0.0000 0.7500 0.0821
Re ×8 at 0.5000 0.2500 0.4727
C ×16 at 0.2931 0.9646 0.2718
C ×16 at 0.0064 0.5882 0.3263
C ×16 at 0.7970 0.9650 0.3254
C ×16 at 0.5606 0.3809 0.4743
C ×16 at 0.4564 0.1545 0.3234
C ×16 at 0.0056 0.5813 0.2253
C ×16 at 0.6383 0.2066 0.1683
C ×16 at 0.5410 0.8885 0.0245
C ×16 at 0.4686 0.1493 0.1228
O ×16 at 0.9513 0.5978 0.3559
O ×16 at 0.3417 0.7983 0.3444
O ×16 at 0.2822 0.3170 0.1671
O ×16 at 0.9320 0.0998 0.1484
O ×16 at 0.9032 0.0441 0.0253
O ×16 at 0.3354 0.3013 0.0538
O ×16 at 0.7674 0.5150 0.2972
O ×16 at 0.2410 0.9875 0.1473
O ×16 at 0.8443 0.7097 0.2736
Volume 337.0 Å³ per formula unit, formation energy -15.72 eV per formula unit

Sc2GaC
Space group P6_3/mmc (No. 194), 8 atoms in the conventional cell
Cell: a = 3.287 Å, c = 14.599 Å
Sc ×4 at 0.3333 0.6667 0.0849
Ga ×2 at 0.3333 0.6667 0.7500
C ×2 at 0.0000 0.0000 0.0000
Volume 68.3 Å³ per formula unit, formation energy -2.54 eV per formula unit

Sc3GaC
Space group Pm-3m (No. 221), 5 atoms in the conventional cell
Cell: a = 4.455 Å
Sc ×3 at 0.5000 0.0000 0.5000
Ga ×1 at 0.0000 0.0000 0.0000
C ×1 at 0.5000 0.5000 0.5000
Volume 88.4 Å³ per formula unit, formation energy -3.87 eV per formula unit

Sm3GaC
Space group Pm-3m (No. 221), 5 atoms in the conventional cell
Cell: a = 4.930 Å
Sm ×3 at 0.0000 0.5000 0.0000
Ga ×1 at 0.5000 0.5000 0.5000
C ×1 at 0.0000 0.0000 0.0000
Volume 119.8 Å³ per formula unit, formation energy -2.20 eV per formula unit

Ti4GaC3
Space group P6_3/mmc (No. 194), 16 atoms in the conventional cell
Cell: a = 3.074 Å, c = 23.123 Å
Ti ×4 at 0.0000 0.0000 0.8447
Ti ×4 at 0.6667 0.3333 0.9483
Ga ×2 at 0.6667 0.3333 0.7500
C ×2 at 0.0000 0.0000 0.0000
C ×4 at 0.3333 0.6667 0.8907
Volume 94.6 Å³ per formula unit, formation energy -7.05 eV per formula unit

V2GaC
Space group P6_3/mmc (No. 194), 8 atoms in the conventional cell
Cell: a = 2.926 Å, c = 12.804 Å
V ×4 at 0.6667 0.3333 0.9138
Ga ×2 at 0.6667 0.3333 0.2500
C ×2 at 0.0000 0.0000 0.0000
Volume 47.5 Å³ per formula unit, formation energy -2.23 eV per formula unit

Yb3GaC
Space group Pm-3m (No. 221), 5 atoms in the conventional cell
Cell: a = 4.741 Å
Yb ×3 at 0.5000 0.0000 0.5000
Ga ×1 at 0.0000 0.0000 0.0000
C ×1 at 0.5000 0.5000 0.5000
Volume 106.6 Å³ per formula unit, formation energy -1.23 eV per formula unit

Gd2C3
Space group I-43d (No. 220), 40 atoms in the conventional cell
Cell: a = 8.290 Å
Gd ×16 at 0.1987 0.6987 0.8013
C ×24 at 0.2500 0.4555 0.0000
Volume 71.2 Å³ per formula unit, formation energy -1.76 eV per formula unit